# Polymorphs of MgCrSi2O6 (calculated, machine-learned potential, ±7 meV/atom)

A) P-1, 113.8 Å³ per formula unit, relative energy 32 meV/atom
   Mg: 5 O at 1.94–2.24 Å
   Cr: 5 O at 2.01–2.26 Å
   Si: 4 O at 1.59–1.67 Å
   O: 1 to 2 Si at 1.59–1.67 Å, 0 to 1 Mg at 1.94–2.24 Å, 0 to 2 Cr at 2.01–2.26 Å

B) C2/c, 107.6 Å³ per formula unit, relative energy 7 meV/atom
   Mg: 6 O at 2.04–2.16 Å
   Cr: 6 O at 2.04–2.52 Å
   Si: 4 O at 1.60–1.65 Å
   O: 1 to 2 Si at 1.60–1.65 Å, 1 Cr at 2.04–2.52 Å, 0 to 2 Mg at 2.04–2.16 Å

C) Pbca, 106.8 Å³ per formula unit, relative energy 0 meV/atom
   Mg: 6 O at 2.03–2.17 Å
   Cr: 5 O at 2.03–2.27 Å
   Si: 4 O at 1.60–1.67 Å
   O: 1 to 2 Si at 1.60–1.67 Å, 0 to 2 Mg at 2.03–2.17 Å, 0 to 1 Cr at 2.03–2.27 Å

D) P2_1/c, 108.2 Å³ per formula unit, relative energy 35 meV/atom
   Mg: 6 O at 1.94–2.52 Å
   Cr: 6 O at 2.03–2.39 Å
   Si: 4 O at 1.57–1.67 Å
   O: 1 to 2 Si at 1.57–1.67 Å, 1 Mg at 1.94–2.52 Å, 0 to 2 Cr at 2.03–2.39 Å

# Polymorphs of Li2CrSi7O16

A) P1, 323.2 Å³ per formula unit, energy above the lowest 0 meV/atom
   Li: 4 O at 1.84–2.37 Å
   Cr: 5 O at 2.01–2.55 Å
   Si: 4 O at 1.57–1.65 Å
   O: 1 to 2 Si at 1.57–1.65 Å, 0 to 1 Li at 1.84–2.37 Å, 0 to 1 Cr at 2.01–2.55 Å
B) P1, 334.1 Å³ per formula unit, energy above the lowest 895 meV/atom
   Li: 3 to 4 O at 1.84–2.34 Å
   Cr: 2 O at 1.92–1.99 Å, 1 Si at 2.37 Å
   Si: 3 to 5 O at 1.60–1.82 Å, 0 to 1 Cr at 2.37 Å, 0 to 1 Si at 2.31–2.39 Å
   O: 1 to 2 Si at 1.60–1.82 Å, 0 to 1 Li at 1.84–2.34 Å, 0 to 1 O at 1.47–1.50 Å, 0 to 1 Cr at 1.92–1.99 Å